Relaxed crystal structures (calculated, from a machine-learned potential, ±5 kJ/mol per atom)

Pr2NiGe3
Space group P-6m2 (No. 187), 6 atoms in the conventional cell
Cell: a = 4.223 Å, c = 8.142 Å
Pr ×2 at 0.0000 0.0000 0.7362
Ni ×1 at 0.3333 0.6667 0.5000
Ge ×1 at 0.3333 0.6667 0.0000
Ge ×1 at 0.6667 0.3333 0.5000
Ge ×1 at 0.6667 0.3333 0.0000
Volume 125.8 Å³ per formula unit, formation energy -436 kJ/mol

CuLa2BiS5
Space group Pnma (No. 62), 36 atoms in the conventional cell
Cell: a = 11.907 Å, b = 3.981 Å, c = 16.958 Å
La ×4 at 0.0335 0.7500 0.6740
La ×4 at 0.3740 0.7500 0.5969
Cu ×4 at 0.4067 0.7500 0.9974
Bi ×4 at 0.2993 0.7500 0.3624
S ×4 at 0.0113 0.7500 0.2017
S ×4 at 0.0851 0.7500 0.4248
S ×4 at 0.1062 0.7500 0.9689
S ×4 at 0.2658 0.7500 0.7656
S ×4 at 0.3076 0.7500 0.1125
Volume 200.9 Å³ per formula unit, formation energy -1348 kJ/mol

BaMgCuS2
Space group Pm (No. 6), 5 atoms in the conventional cell
Cell: a = 4.502 Å, b = 3.951 Å, c = 6.742 Å, β = 106.71 °
Ba ×1 at 0.7964 0.5000 0.5192
Mg ×1 at 0.4885 0.5000 0.9588
Cu ×1 at 0.2833 0.0000 0.1881
S ×1 at 0.0525 0.5000 0.1310
S ×1 at 0.3794 0.0000 0.7029
Volume 114.8 Å³ per formula unit, formation energy -586 kJ/mol

Ba3MgIrRuO9
Space group P-3m1 (No. 164), 30 atoms in the conventional cell
Cell: a = 5.742 Å, c = 14.148 Å
Ba ×2 at 0.6667 0.3333 0.0903
Ba ×2 at 0.3333 0.6667 0.5880
Ba ×2 at 0.0000 0.0000 0.7488
Mg ×1 at 0.0000 0.0000 0.0000
Mg ×1 at 0.0000 0.0000 0.5000
Ir ×2 at 0.3333 0.6667 0.3435
Ru ×2 at 0.6667 0.3333 0.8471
O ×6 at 0.3414 0.1707 0.5831
O ×6 at 0.6574 0.8287 0.0832
O ×6 at 0.9715 0.4857 0.7503
Volume 202.0 Å³ per formula unit, formation energy -3214 kJ/mol

Pd3YS4
Space group Pm-3n (No. 223), 16 atoms in the conventional cell
Cell: a = 6.616 Å
Y ×2 at 0.5000 0.5000 0.5000
Pd ×6 at 0.7500 0.5000 0.0000
S ×8 at 0.7500 0.7500 0.7500
Volume 144.8 Å³ per formula unit, formation energy -793 kJ/mol

TeO3
Space group Pnna (No. 52), 16 atoms in the conventional cell
Cell: a = 5.095 Å, b = 4.744 Å, c = 8.302 Å
Te ×4 at 0.7500 0.5000 0.0922
O ×4 at 0.8886 0.7500 0.2500
O ×8 at 0.9347 0.7842 0.5736
Volume 50.2 Å³ per formula unit, formation energy -368 kJ/mol

* * *

Relaxed crystal structures (±0.05 eV/atom)

### ErTiCo11
Space group Imm2 (No. 44), 26 atoms in the conventional cell
Cell: a = 4.657 Å, b = 8.322 Å, c = 8.300 Å
Er ×2 at 0.0000 0.0000 0.0063; neighbours 19 Co at 2.88–3.20 Å, 1 Ti at 3.12 Å, 2 Er at 4.66 Å
Ti ×2 at 0.0000 0.0000 0.6304; neighbours 13 Co at 2.30–2.83 Å, 1 Er at 3.12 Å
Co ×8 at 0.2479 0.2472 0.2519; neighbours 9 Co at 2.31–2.57 Å, 1 Ti at 2.61 Å, 2 Er at 3.12–3.20 Å
Co ×2 at 0.5000 0.0000 0.2262; neighbours 10 Co at 2.38–2.60 Å, 2 Er at 2.96 Å
Co ×2 at 0.5000 0.0000 0.7802; neighbours 8 Co at 2.41–2.62 Å, 2 Ti at 2.64 Å, 2 Er at 2.99 Å
Co ×4 at 0.0000 0.2835 0.4998; neighbours 9 Co at 2.38–2.66 Å, 1 Ti at 2.60 Å, 2 Er at 2.94 Å
Co ×2 at 0.0000 0.0000 0.3529; neighbours 1 Ti at 2.30 Å, 12 Co at 2.50–2.88 Å, 1 Er at 2.88 Å
Co ×4 at 0.5000 0.8578 0.4987; neighbours 11 Co at 2.37–2.88 Å, 2 Ti at 2.83 Å, 1 Er at 2.98 Å
Volume 160.8 Å³ per formula unit, formation energy -0.133 eV/atom

### La2Rh2Cd
Space group P4/mbm (No. 127), 10 atoms in the conventional cell
Cell: a = 7.635 Å, c = 3.939 Å
La ×4 at 0.1690 0.3310 0.5000; neighbours 6 Rh at 2.89–3.05 Å, 4 Cd at 3.45 Å, 7 La at 3.65–4.01 Å
Cd ×2 at 0.0000 0.0000 0.0000; neighbours 4 Rh at 2.97 Å, 8 La at 3.45 Å
Rh ×4 at 0.1348 0.6348 0.0000; neighbours 6 La at 2.89–3.05 Å, 1 Rh at 2.91 Å, 2 Cd at 2.97 Å
Volume 114.8 Å³ per formula unit, formation energy -0.573 eV/atom

### HfRuP
Space group P-62m (No. 189), 9 atoms in the conventional cell
Cell: a = 6.395 Å, c = 3.737 Å
Hf ×3 at 0.0000 0.5848 0.5000; neighbours 5 P at 2.66–2.68 Å, 6 Ru at 2.86–2.97 Å, 6 Hf at 3.33–3.74 Å
P ×2 at 0.6667 0.3333 0.0000; neighbours 3 Ru at 2.46 Å, 6 Hf at 2.68 Å
P ×1 at 0.0000 0.0000 0.5000; neighbours 6 Ru at 2.44 Å, 3 Hf at 2.66 Å
Ru ×3 at 0.2460 0.0000 0.0000; neighbours 4 P at 2.44–2.46 Å, 2 Ru at 2.72 Å, 6 Hf at 2.86–2.97 Å
Volume 44.1 Å³ per formula unit, formation energy -1.143 eV/atom

### RuSb
Space group Pnma (No. 62), 8 atoms in the conventional cell
Cell: a = 5.932 Å, b = 3.722 Å, c = 6.550 Å
Sb ×4 at 0.3029 0.2500 0.5795; neighbours 6 Ru at 2.61–2.71 Å, 2 Sb at 3.16 Å
Ru ×4 at 0.4933 0.2500 0.2027; neighbours 6 Sb at 2.61–2.71 Å, 4 Ru at 3.03–3.24 Å
Volume 36.2 Å³ per formula unit, formation energy -0.195 eV/atom

### Li6YB3O9
Space group P2_1/c (No. 14), 76 atoms in the conventional cell
Cell: a = 7.140 Å, b = 16.276 Å, c = 6.603 Å, β = 105.30 °
Li ×4 at 0.1365 0.4476 0.0820; neighbours 4 O at 1.88–2.21 Å
Li ×4 at 0.5603 0.2049 0.0465; neighbours 5 O at 1.97–2.14 Å
Li ×4 at 0.6942 0.0347 0.0563; neighbours 5 O at 1.91–2.37 Å
Li ×4 at 0.2856 0.2940 0.1344; neighbours 5 O at 1.93–2.28 Å
Li ×4 at 0.4534 0.0297 0.3292; neighbours 4 O at 1.88–2.08 Å
Li ×4 at 0.9292 0.9964 0.8241; neighbours 4 O at 1.84–1.93 Å
Y ×4 at 0.9198 0.1899 0.8478; neighbours 8 O at 2.28–2.51 Å
B ×4 at 0.9151 0.3648 0.8383; neighbours 3 O at 1.35–1.39 Å
B ×4 at 0.2867 0.3791 0.5009; neighbours 3 O at 1.36–1.39 Å
B ×4 at 0.5596 0.1150 0.6890; neighbours 3 O at 1.37–1.38 Å
O ×4 at 0.9930 0.1738 0.5289; neighbours 1 B at 1.39 Å, 2 Li at 2.09–2.21 Å, 2 Y at 2.31–2.51 Å
O ×4 at 0.8512 0.3146 0.6654; neighbours 1 B at 1.38 Å, 1 Li at 2.04 Å, 2 Y at 2.28–2.34 Å
O ×4 at 0.9118 0.4476 0.8235; neighbours 1 B at 1.35 Å, 4 Li at 1.86–2.04 Å
O ×4 at 0.1195 0.4260 0.4610; neighbours 1 B at 1.38 Å, 3 Li at 1.90–2.24 Å, 1 Y at 2.36 Å
O ×4 at 0.2603 0.2028 0.9429; neighbours 1 B at 1.39 Å, 3 Li at 1.93–2.09 Å, 1 Y at 2.35 Å
O ×4 at 0.4650 0.4118 0.5867; neighbours 1 B at 1.36 Å, 4 Li at 1.88–2.37 Å
O ×4 at 0.7237 0.4317 0.2711; neighbours 1 B at 1.38 Å, 3 Li at 1.84–2.03 Å, 1 Y at 2.40 Å
O ×4 at 0.5776 0.1983 0.7286; neighbours 1 B at 1.38 Å, 3 Li at 1.97–2.14 Å, 1 Y at 2.36 Å
O ×4 at 0.3925 0.0782 0.5761; neighbours 1 B at 1.37 Å, 4 Li at 1.89–2.28 Å
Volume 185.0 Å³ per formula unit, formation energy -2.782 eV/atom

### K2LiSbCl6
Space group Fm-3m (No. 225), 40 atoms in the conventional cell
Cell: a = 10.189 Å
K ×8 at 0.7500 0.7500 0.7500; neighbours 12 Cl at 3.60 Å
Li ×4 at 0.5000 0.5000 0.5000; neighbours 6 Cl at 2.49 Å
Sb ×4 at 0.5000 0.5000 0.0000; neighbours 6 Cl at 2.61 Å
Cl ×24 at 0.2557 0.5000 0.5000; neighbours 1 Li at 2.49 Å, 1 Sb at 2.61 Å, 4 K at 3.60 Å
Volume 264.4 Å³ per formula unit, formation energy -1.693 eV/atom